## Crystal structure (calculated, ±3 kJ/mol per atom)

Ba10Cu20PrY4O40
Space group Cmmm (No. 65), 150 atoms in the conventional cell
Cell: a = 3.856 Å, b = 135.546 Å, c = 3.837 Å
Ba ×4 at 0.5000 0.4265 0.5000; neighbours 10 O at 2.74–2.96 Å
Ba ×4 at 0.0000 0.3267 0.5000; neighbours 10 O at 2.74–2.96 Å
Ba ×4 at 0.5000 0.2269 0.5000; neighbours 10 O at 2.74–2.96 Å
Ba ×4 at 0.0000 0.1272 0.5000; neighbours 10 O at 2.74–2.96 Å
Ba ×4 at 0.5000 0.0275 0.5000; neighbours 10 O at 2.73–2.94 Å
Pr ×2 at 0.5000 0.0000 0.5000; neighbours 8 O at 2.44 Å
Y ×4 at 0.5000 0.3997 0.5000; neighbours 8 O at 2.38 Å
Y ×4 at 0.0000 0.2999 0.5000; neighbours 8 O at 2.38 Å
Cu ×4 at 0.5000 0.4570 0.0000; neighbours 4 O at 1.83–1.93 Å
Cu ×4 at 0.0000 0.3572 0.0000; neighbours 4 O at 1.83–1.93 Å
Cu ×4 at 0.5000 0.2574 0.0000; neighbours 4 O at 1.83–1.93 Å
Cu ×4 at 0.0000 0.1576 0.0000; neighbours 4 O at 1.83–1.93 Å
Cu ×4 at 0.5000 0.0578 0.0000; neighbours 4 O at 1.83–1.93 Å
Cu ×4 at 0.5000 0.4871 0.0000; neighbours 5 O at 1.93–2.24 Å
Cu ×4 at 0.0000 0.3875 0.0000; neighbours 5 O at 1.93–2.28 Å
Cu ×4 at 0.5000 0.2877 0.0000; neighbours 5 O at 1.93–2.28 Å
Cu ×4 at 0.0000 0.1879 0.0000; neighbours 5 O at 1.93–2.28 Å
Cu ×4 at 0.5000 0.0881 0.0000; neighbours 5 O at 1.93–2.28 Å
O ×4 at 0.5000 0.4101 0.0000; neighbours 2 Cu at 1.94 Å, 2 Y at 2.38 Å, 2 Ba at 2.94 Å
O ×4 at 0.0000 0.3103 0.0000; neighbours 2 Cu at 1.94 Å, 2 Y at 2.38 Å, 2 Ba at 2.94 Å
O ×4 at 0.5000 0.2105 0.0000; neighbours 2 Cu at 1.94 Å, 2 Y at 2.38 Å, 2 Ba at 2.94 Å
O ×4 at 0.0000 0.1108 0.0000; neighbours 2 Cu at 1.94 Å, 2 Y at 2.38 Å, 2 Ba at 2.94 Å
O ×4 at 0.5000 0.0111 0.0000; neighbours 2 Cu at 1.94 Å, 2 Pr at 2.44 Å, 2 Ba at 2.94 Å
O ×4 at 0.5000 0.4432 0.0000; neighbours 3 Cu at 1.87–1.93 Å, 2 Ba at 2.96 Å
O ×4 at 0.0000 0.3434 0.0000; neighbours 3 Cu at 1.87–1.93 Å, 2 Ba at 2.96 Å
O ×4 at 0.5000 0.2436 0.0000; neighbours 3 Cu at 1.87–1.93 Å, 2 Ba at 2.96 Å
O ×4 at 0.0000 0.1438 0.0000; neighbours 3 Cu at 1.87–1.93 Å, 2 Ba at 2.96 Å
O ×4 at 0.5000 0.0440 0.0000; neighbours 3 Cu at 1.87–1.93 Å, 2 Ba at 2.94 Å
O ×4 at 0.5000 0.4889 0.5000; neighbours 2 Cu at 1.93 Å, 2 Pr at 2.45 Å, 2 Ba at 2.94 Å
O ×4 at 0.0000 0.3892 0.5000; neighbours 2 Cu at 1.93 Å, 2 Y at 2.39 Å, 2 Ba at 2.94 Å
O ×4 at 0.5000 0.2894 0.5000; neighbours 2 Cu at 1.93 Å, 2 Y at 2.39 Å, 2 Ba at 2.94 Å
O ×4 at 0.0000 0.1896 0.5000; neighbours 2 Cu at 1.93 Å, 2 Y at 2.39 Å, 2 Ba at 2.94 Å
O ×4 at 0.5000 0.0898 0.5000; neighbours 2 Cu at 1.93 Å, 2 Y at 2.39 Å, 2 Ba at 2.94 Å
O ×4 at 0.5000 0.4705 0.0000; neighbours 2 Cu at 1.83–2.24 Å, 4 Ba at 2.73 Å
O ×4 at 0.0000 0.3707 0.0000; neighbours 2 Cu at 1.83–2.28 Å, 4 Ba at 2.74 Å
O ×4 at 0.5000 0.2709 0.0000; neighbours 2 Cu at 1.83–2.28 Å, 4 Ba at 2.74 Å
O ×4 at 0.0000 0.1711 0.0000; neighbours 2 Cu at 1.83–2.28 Å, 4 Ba at 2.74 Å
O ×4 at 0.5000 0.0713 0.0000; neighbours 2 Cu at 1.83–2.28 Å, 4 Ba at 2.74 Å
Volume 1002.7 Å³ per formula unit, formation energy -14052 kJ/mol

* * *

## Crystal structures

### Ba2SrCu2Y2PtO10
Space group C2/m (No. 12), 36 atoms in the conventional cell
Cell: a = 12.414 Å, b = 5.715 Å, c = 7.261 Å, β = 105.60 °
Ba ×4; neighbours 11 O at 2.48–3.39 Å
Sr ×2; neighbours 8 O at 2.60 Å
Y ×4; neighbours 7 O at 2.23–2.47 Å
Cu ×4; neighbours 5 O at 1.92–2.42 Å
Pt ×2; neighbours 6 O at 2.00–2.03 Å
O ×8; neighbours 1 Pt at 2.03 Å, 1 Cu at 2.04 Å, 1 Y at 2.47 Å, 1 Sr at 2.62 Å, 2 Ba at 2.84–2.87 Å
O ×4; neighbours 1 Pt at 2.00 Å, 1 Y at 2.33 Å, 1 Cu at 2.42 Å, 3 Ba at 2.48–2.87 Å
O ×8; neighbours 1 Cu at 1.92 Å, 2 Y at 2.23–2.30 Å, 1 Sr at 2.60 Å, 2 Ba at 3.17–3.39 Å
Volume 248.1 Å³ per formula unit, formation energy -4349 kJ/mol

### Ba2CuY2PtO8
Space group Pnma (No. 62), 56 atoms in the conventional cell
Cell: a = 13.141 Å, b = 5.655 Å, c = 10.281 Å
Ba ×4; neighbours 11 O at 2.61–3.17 Å
Ba ×4; neighbours 12 O at 2.79–3.34 Å
Y ×4; neighbours 7 O at 2.23–2.40 Å
Y ×4; neighbours 7 O at 2.26–2.37 Å
Cu ×4; neighbours 5 O at 1.96–2.12 Å
Pt ×4; neighbours 6 O at 2.00–2.06 Å
O ×8; neighbours 1 Cu at 1.96 Å, 3 Y at 2.26–2.35 Å, 2 Ba at 3.17–3.34 Å
O ×8; neighbours 1 Cu at 2.00 Å, 1 Pt at 2.03 Å, 1 Y at 2.30 Å, 3 Ba at 2.79–2.90 Å
O ×4; neighbours 1 Pt at 2.06 Å, 2 Y at 2.37–2.40 Å, 3 Ba at 2.83 Å
O ×4; neighbours 1 Pt at 2.00 Å, 1 Cu at 2.12 Å, 4 Ba at 2.61–2.99 Å
O ×8; neighbours 1 Pt at 2.01 Å, 2 Y at 2.23–2.35 Å, 3 Ba at 2.90–3.13 Å
Volume 191.0 Å³ per formula unit, formation energy -3556 kJ/mol

### Ba4Cu3ReO12
Space group Im-3m (No. 229), 40 atoms in the conventional cell
Cell: a = 7.980 Å
Ba ×8; neighbours 12 O at 2.82 Å
Cu ×6; neighbours 6 O at 1.99–2.12 Å
Re ×2; neighbours 6 O at 1.87 Å
O ×12; neighbours 2 Cu at 1.99 Å, 4 Ba at 2.82 Å
O ×12; neighbours 1 Re at 1.87 Å, 1 Cu at 2.12 Å, 4 Ba at 2.82 Å
Volume 254.1 Å³ per formula unit, formation energy -3607 kJ/mol